# Cs4PbM6 in R-3c (No. 167): M = Cl, Br and I (calculated, ±0.7 kcal/mol per atom)

compound  a (Å)   c (Å)   volume per formula unit (Å³)  formation energy (kcal/mol)
Cs4PbCl6  13.001  16.429  400.8                         -516
Cs4PbBr6  13.525  17.113  451.8                         -452
Cs4PbI6   14.360  18.088  538.3                         -379

# X6MoN4 in P4_2/nmc (No. 137): X = K, Rb and Cs (±5 kJ/mol per atom)

| compound | a (Å) | c (Å) | volume per formula unit (Å³) | X–N distance (Å) | energy of formation (kJ/mol) |
| --- | --- | --- | --- | --- | --- |
| K6MoN4 | 8.049 | 6.618 | 214.4 | 2.72 | -69 |
| Rb6MoN4 | 8.389 | 7.010 | 246.6 | 2.85 | 8 |
| Cs6MoN4 | 8.785 | 7.502 | 289.5 | 2.92 | -31 |

# A6Na4Tl13 in Im-3 (No. 204): A = K, Rb and Cs

compound: K6Na4Tl13, Rb6Na4Tl13, Cs6Na4Tl13
a (Å): 11.325, 11.477, 11.632
formation energy (kJ/mol): -385, -406, -480